Crystal structures (computed, ±1.2 kcal/mol per atom)

### Pm2ZnTl
Space group Fm-3m (No. 225), 16 atoms in the conventional cell
Cell: a = 7.475 Å
Pm ×8; neighbours 4 Zn at 3.24 Å, 4 Tl at 3.24 Å, 6 Pm at 3.74 Å
Tl ×4; neighbours 8 Pm at 3.24 Å
Zn ×4; neighbours 8 Pm at 3.24 Å
Volume 104.4 Å³ per formula unit, formation energy -41 kcal/mol
Same arrangement of atoms: LiDy2Pt, Ba2PdAg, Eu2AgHg, Tm2AgAu

### NaLi2Sb
Space group Fm-3m (No. 225), 16 atoms in the conventional cell
Cell: a = 6.757 Å
Na ×4; neighbours 8 Li at 2.93 Å, 6 Sb at 3.38 Å
Li ×8; neighbours 4 Sb at 2.93 Å, 4 Na at 2.93 Å
Sb ×4; neighbours 8 Li at 2.93 Å, 6 Na at 3.38 Å
Volume 77.1 Å³ per formula unit, formation energy -63 kcal/mol
Same arrangement of atoms: PmEuPt2, Mg2DyLu, LaPmZn2, SrLaHg2